Crystal structures (computed, ±4 kJ/mol per atom)

Rb2BaGe8O18
Space group P-3c1 (No. 165), 174 atoms in the conventional cell
Cell: a = 11.813 Å, c = 19.257 Å
Rb ×12 at 0.0016 0.3387 0.0402
Ba ×6 at 0.3371 0.0000 0.2500
Ge ×4 at 0.3333 0.6667 0.0200
Ge ×4 at 0.3333 0.6667 0.2698
Ge ×2 at 0.0000 0.0000 0.0000
Ge ×12 at 0.1741 0.1787 0.1284
Ge ×12 at 0.3385 0.4817 0.1488
Ge ×12 at 0.4866 0.3302 0.1116
Ge ×2 at 0.0000 0.0000 0.2500
O ×12 at 0.2816 0.5159 0.0741
O ×12 at 0.3236 0.2172 0.0886
O ×12 at 0.1848 0.5908 0.2154
O ×12 at 0.0713 0.1498 0.0582
O ×12 at 0.2029 0.3264 0.1710
O ×12 at 0.5313 0.0120 0.1398
O ×12 at 0.1493 0.0641 0.1926
O ×12 at 0.6127 0.1849 0.0353
O ×12 at 0.5179 0.2430 0.1736
Volume 387.9 Å³ per formula unit, formation energy -6076 kJ/mol

---

Ba2Si3GeO10
Space group P2_1 (No. 4), 32 atoms in the conventional cell
Cell: a = 4.612 Å, b = 13.613 Å, c = 7.727 Å, β = 90.12 °
Ba ×2 at 0.9651 0.4558 0.9982
Ba ×2 at 0.5325 0.5424 0.5018
Si ×2 at 0.6161 0.8197 0.3047
Si ×2 at 0.6169 0.8169 0.7041
Si ×2 at 0.8822 0.1831 0.2066
Ge ×2 at 0.8863 0.1827 0.7964
O ×2 at 0.0923 0.2903 0.8044
O ×2 at 0.4279 0.7182 0.3144
O ×2 at 0.4073 0.7204 0.6909
O ×2 at 0.0922 0.2795 0.1939
O ×2 at 0.0157 0.0778 0.7091
O ×2 at 0.4782 0.9142 0.2209
O ×2 at 0.4930 0.9120 0.7933
O ×2 at 0.0073 0.0874 0.2935
O ×2 at 0.7777 0.1577 0.0088
O ×2 at 0.7139 0.8420 0.5047
Volume 242.6 Å³ per formula unit, formation energy -4765 kJ/mol

---

BaSnGe3O9
Space group P-6c2 (No. 188), 28 atoms in the conventional cell
Cell: a = 6.881 Å, c = 10.251 Å
Ba ×2 at 0.3333 0.6667 0.5000
Sn ×2 at 0.0000 0.0000 0.5000
Ge ×6 at 0.7389 0.6280 0.7500
O ×6 at 0.9352 0.5374 0.7500
O ×12 at 0.7425 0.7663 0.6090
Volume 210.2 Å³ per formula unit, formation energy -3033 kJ/mol

---

BaSrGe4O12
Space group C2 (No. 5), 36 atoms in the conventional cell
Cell: a = 6.800 Å, b = 8.382 Å, c = 8.321 Å, β = 94.10 °
Ba ×2 at 0.5000 0.0037 0.0000
Sr ×2 at 0.5000 0.5359 0.5000
Ge ×4 at 0.2443 0.8029 0.2312
Ge ×4 at 0.7541 0.2295 0.8017
O ×4 at 0.5090 0.7716 0.2755
O ×4 at 0.4906 0.2022 0.7614
O ×4 at 0.7835 0.9444 0.2496
O ×4 at 0.7961 0.0135 0.7747
O ×4 at 0.2670 0.7473 0.0175
O ×4 at 0.7236 0.2690 0.4503
Volume 236.5 Å³ per formula unit, formation energy -2900 kJ/mol

---

Ba2UGeO6
Space group Fm-3m (No. 225), 40 atoms in the conventional cell
Cell: a = 8.286 Å
Ba ×8 at 0.2500 0.7500 0.7500
U ×4 at 0.0000 0.0000 0.5000
Ge ×4 at 0.0000 0.0000 0.0000
O ×24 at 0.7313 0.0000 0.5000
Volume 142.2 Å³ per formula unit, formation energy -2942 kJ/mol

---

Ba2ZnGe2O7
Space group P-42_1m (No. 113), 24 atoms in the conventional cell
Cell: a = 8.326 Å, c = 5.540 Å
Ba ×4 at 0.3348 0.8348 0.5069
Zn ×2 at 0.5000 0.5000 0.0000
Ge ×4 at 0.1410 0.6410 0.9596
O ×2 at 0.5000 0.0000 0.1599
O ×4 at 0.1383 0.6383 0.2696
O ×8 at 0.3166 0.5795 0.8112
Volume 192.0 Å³ per formula unit, formation energy -2945 kJ/mol

* * *

Crystal structures (±5 kJ/mol per atom)

BaZnGeO4
Space group P6_3 (No. 173), 42 atoms in the conventional cell
Cell: a = 9.299 Å, c = 8.791 Å
Ba ×2 at 0.6667 0.3333 0.7032
Ba ×2 at 0.0000 0.0000 0.7027
Ba ×2 at 0.6667 0.3333 0.2340
Zn ×6 at 0.6680 0.6595 0.5269
Ge ×6 at 0.6833 0.6691 0.9250
O ×6 at 0.8920 0.7760 0.4454
O ×6 at 0.7251 0.6363 0.7384
O ×6 at 0.7714 0.5810 0.0411
O ×6 at 0.5312 0.4289 0.4612
Volume 109.7 Å³ per formula unit, formation energy -1634 kJ/mol

---

Ba4GeP4
Space group P-43n (No. 218), 72 atoms in the conventional cell
Cell: a = 13.038 Å
Ba ×24 at 0.9049 0.8676 0.6450
Ba ×8 at 0.1448 0.1448 0.1448
Ge ×6 at 0.7500 0.0000 0.5000
Ge ×2 at 0.5000 0.5000 0.5000
P ×24 at 0.6508 0.8961 0.6130
P ×8 at 0.8951 0.8951 0.8951
Volume 277.1 Å³ per formula unit, formation energy -968 kJ/mol

---

Ba4Pd3Ge20
Space group Pm-3n (No. 223), 54 atoms in the conventional cell
Cell: a = 10.692 Å
Ba ×2 at 0.0000 0.0000 0.0000
Ba ×6 at 0.2500 0.5000 0.0000
Ge ×16 at 0.1832 0.1832 0.1832
Ge ×24 at 0.0000 0.3149 0.1182
Pd ×6 at 0.2500 0.0000 0.5000
Volume 611.2 Å³ per formula unit, formation energy -974 kJ/mol

---

Ba2Pd5Ge4
Space group Cmce (No. 64), 44 atoms in the conventional cell
Cell: a = 10.892 Å, b = 14.132 Å, c = 5.856 Å
Ba ×8 at 0.0000 0.1420 0.0348
Ge ×16 at 0.3314 0.8757 0.0589
Pd ×8 at 0.7500 0.2273 0.2500
Pd ×8 at 0.7500 0.0239 0.2500
Pd ×4 at 0.5000 0.0000 0.0000
Volume 225.3 Å³ per formula unit, formation energy -775 kJ/mol

---

Ba16Pd3Zn9Ge80
Space group Pm (No. 6), 108 atoms in the conventional cell
Cell: a = 10.723 Å, b = 10.741 Å, c = 21.403 Å, β = 90.02 °
Ba: neighbours 17 to 20 Ge at 3.38–4.18 Å, 0 to 2 Pd at 3.55–3.71 Å, 0 to 4 Zn at 3.74–3.90 Å, 0 to 2 Ba at 5.10–5.37 Å
Zn: neighbours 4 Ge at 2.46–2.51 Å, 4 Ba at 3.74–3.90 Å
Ge: neighbours 3 to 4 Ge at 2.47–2.58 Å, 3 to 4 Ba at 3.38–4.18 Å, 0 to 1 Pd at 2.41 Å, 0 to 1 Zn at 2.46–2.51 Å
Pd: neighbours 4 Ge at 2.41 Å, 4 Ba at 3.55–3.71 Å
Volume 2465.1 Å³ per formula unit, formation energy -3601 kJ/mol

---

BaPtGe3
Space group I4mm (No. 107), 10 atoms in the conventional cell
Cell: a = 4.543 Å, c = 10.188 Å
Ba ×2 at 0.0000 0.0000 0.0007
Ge ×4 at 0.5000 0.0000 0.2464
Ge ×2 at 0.5000 0.5000 0.0989
Pt ×2 at 0.0000 0.0000 0.3519
Volume 105.1 Å³ per formula unit, formation energy -325 kJ/mol